## Lowest-energy products of mixtures of solids, 0 K (computed)

HfSe2 + La2Se3 = La2HfSe5   -7 ± 6 kcal/mol
2 SbF5 + XeF2 = XeSb2F12   -15 ± 3 kcal/mol
Cs2S + Ce2S3 = 2 CsCeS2   -26 ± 4 kcal/mol
HoF3 + YF3: no products of lower energy found

---

CdSe + Mg ⟶ Cd + MgSe
Formation energies (kcal/mol): CdSe -35; Mg 0; Cd 0; MgSe -70.
ΔE = 1×(0) + 1×(-70) − 1×(-35) − 1×(0) = -35 ± 3 kcal/mol

2 RhF3 + Mo ⟶ 2 Rh + MoF6
Formation energies (kcal/mol): RhF3 -151.5; Mo 0.0; Rh 0.0; MoF6 -388.3.
ΔE = 2×(0.0) + 1×(-388.3) − 2×(-151.5) − 1×(0.0) ≈ -85 ± 4 kcal/mol

OsBr4 + CrBr3: no products of lower energy found

---

YBr3 + Ag: no products of lower energy found
CoI2 + SnI2: no products of lower energy found

---

Sr3N2 + 3 Li3N → 2 Li4SrN2 + LiSrN   -0.60 ± 0.6 eV
Ho2Se3 + Tm → 2 HoSe + TmSe   -1.37 ± 0.2 eV
Ce2S3 + Ac2S3: no products of lower energy found
MnI2 + Pd: no products of lower energy found
5 Al2S3 + 9 Nd2S3 → 2 Nd9Al5S21   -1.77 ± 0.9 eV
LaI3 + PtI4: no products of lower energy found

---

Hg2Br2 + CdBr2: no products of lower energy found

ZrBr4 + Ir: no products of lower energy found

UO3 + 2 Tb -> U + Tb2O3
Formation energies (eV): UO3 -12.88; Tb 0.00; U 0.00; Tb2O3 -19.27.
ΔE = 1×(0.00) + 1×(-19.27) − 1×(-12.88) − 2×(0.00) = -6.39 ± 0.12 eV

InBr3 + Sm -> In + SmBr3
Formation energies (eV): InBr3 -3.95; Sm 0.00; In 0.00; SmBr3 -8.59.
ΔE = 1×(0.00) + 1×(-8.59) − 1×(-3.95) − 1×(0.00) = -4.64 ± 0.1 eV

SrS + PbS: no products of lower energy found

3 SnS2 + 4 Eu -> Sn + 4 EuS + 2 SnS
Formation energies (eV): SnS2 -1.55; Eu 0.00; Sn 0.00; EuS -4.96; SnS -1.06.
ΔE = 1×(0.00) + 4×(-4.96) + 2×(-1.06) − 3×(-1.55) − 4×(0.00) = -17.31 ± 0.4 eV

9 RuF4 + 12 Tl -> Ru + 8 RuF3 + 12 TlF
Formation energies (eV): RuF4 -8.2302; Tl 0.0000; Ru 0.0000; RuF3 -6.5946; TlF -3.3777.
ΔE = 1×(0.0000) + 8×(-6.5946) + 12×(-3.3777) − 9×(-8.2302) − 12×(0.0000) ≈ -19.22 ± 0.8 eV

DyI3 + Ti: no products of lower energy found

---

TmCl3 + Os: no products of lower energy found
ThF4 + Pd: no products of lower energy found
CoCl2 + IrCl3: no products of lower energy found